# Crystal structure (calculated, ±0.7 kcal/mol per atom)

### CaAl2O4
Space group P2_1/c (No. 14), 84 atoms in the conventional cell
Cell: a = 8.668 Å, b = 8.069 Å, c = 17.427 Å, β = 119.58 °
Ca ×4 at 0.9912 0.5317 0.7531; neighbours 8 O at 2.32–3.08 Å
Ca ×4 at 0.6968 0.4679 0.9287; neighbours 6 O at 2.27–2.69 Å
Ca ×4 at 0.6506 0.0358 0.9109; neighbours 6 O at 2.30–2.63 Å
Al ×4 at 0.3465 0.3358 0.9076; neighbours 4 O at 1.75–1.77 Å
Al ×4 at 0.3444 0.7273 0.9087; neighbours 4 O at 1.75–1.77 Å
Al ×4 at 0.0317 0.2200 0.9192; neighbours 4 O at 1.74–1.76 Å
Al ×4 at 0.0212 0.8299 0.9221; neighbours 4 O at 1.75–1.77 Å
Al ×4 at 0.6869 0.7252 0.7672; neighbours 4 O at 1.75 Å
Al ×4 at 0.6856 0.3285 0.7616; neighbours 4 O at 1.75–1.76 Å
O ×4 at 0.2231 0.2463 0.8032; neighbours 2 Al at 1.75 Å, 2 Ca at 2.37–2.89 Å
O ×4 at 0.1130 0.7252 0.8663; neighbours 2 Al at 1.75 Å, 2 Ca at 2.32–3.07 Å
O ×4 at 0.2086 0.3584 0.9538; neighbours 2 Al at 1.75 Å, 1 Ca at 2.27 Å
O ×4 at 0.1259 0.0232 0.9450; neighbours 2 Al at 1.74 Å, 2 Ca at 2.34–3.08 Å
O ×4 at 0.8891 0.2263 0.8042; neighbours 2 Al at 1.75 Å, 2 Ca at 2.36–2.90 Å
O ×4 at 0.4052 0.8664 0.8513; neighbours 2 Al at 1.75 Å, 1 Ca at 2.30 Å
O ×4 at 0.7474 0.5250 0.8119; neighbours 2 Al at 1.76 Å, 2 Ca at 2.33–2.77 Å
O ×4 at 0.7908 0.8549 0.8594; neighbours 2 Al at 1.75 Å, 1 Ca at 2.34 Å
O ×4 at 0.9074 0.2572 0.9726; neighbours 2 Al at 1.76 Å, 2 Ca at 2.33–2.63 Å
O ×4 at 0.5447 0.2459 0.7972; neighbours 2 Al at 1.75 Å, 2 Ca at 2.42–2.69 Å
O ×4 at 0.5532 0.2596 0.4761; neighbours 2 Al at 1.77 Å, 2 Ca at 2.38–2.57 Å
O ×4 at 0.4063 0.9673 0.3892; neighbours 2 Al at 1.75 Å, 1 Ca at 2.32 Å
Volume 88.3 Å³ per formula unit, formation energy -559 kcal/mol